Crystal structure (calculated, machine-learned potential, ±0.05 eV per atom)

### MgCu4H8C2O10
Space group P1 (No. 1), 25 atoms in the conventional cell
Cell: a = 5.774 Å, b = 6.169 Å, c = 7.869 Å, α = 85.42 °, β = 69.09 °, γ = 86.12 °
Mg ×1; neighbours 6 O at 2.00–2.13 Å
Cu ×1; neighbours 3 O at 1.82–1.95 Å
Cu ×1; neighbours 3 O at 1.88–2.31 Å
Cu ×1; neighbours 3 O at 1.89–2.43 Å
Cu ×1; neighbours 4 O at 1.88–1.99 Å
H ×1; neighbours 1 C at 1.10 Å
H ×1; neighbours 1 C at 1.10 Å
H ×1; neighbours 1 O at 0.97 Å
H ×1; neighbours 1 O at 0.96 Å
H ×1; neighbours 1 O at 0.97 Å
H ×1; neighbours 1 O at 0.97 Å
H ×1; neighbours 1 O at 0.98 Å
H ×1; neighbours 1 O at 0.97 Å
C ×1; neighbours 1 H at 1.10 Å, 2 O at 1.24–1.26 Å
C ×1; neighbours 1 H at 1.10 Å, 2 O at 1.25 Å
O ×1; neighbours 1 C at 1.24 Å, 1 Mg at 2.07 Å
O ×1; neighbours 1 C at 1.25 Å, 1 Mg at 2.08 Å
O ×1; neighbours 1 H at 0.97 Å, 2 Cu at 1.82–2.31 Å
O ×1; neighbours 1 H at 0.96 Å, 1 Cu at 1.84 Å, 1 Mg at 2.06 Å
O ×1; neighbours 1 C at 1.26 Å, 1 Mg at 2.13 Å
O ×1; neighbours 1 C at 1.26 Å, 1 Mg at 2.09 Å
O ×1; neighbours 1 H at 0.97 Å, 3 Cu at 1.88–2.43 Å
O ×1; neighbours 1 H at 0.97 Å, 1 Cu at 1.88 Å, 1 Mg at 2.00 Å
O ×1; neighbours 1 H at 0.98 Å, 3 Cu at 1.89–1.97 Å
O ×1; neighbours 1 H at 0.97 Å, 3 Cu at 1.90–1.99 Å
Volume 260.7 Å³ per formula unit, formation energy -26.21 eV per formula unit

---

Crystal structures (±5 kJ/mol per atom)

Cs2Mo5P9O33
Space group P-1 (No. 2), 98 atoms in the conventional cell
Cell: a = 6.458 Å, b = 14.369 Å, c = 15.615 Å, α = 90.12 °, β = 98.47 °, γ = 91.02 °
Cs ×2 at 0.3682 0.2375 0.4434; neighbours 13 O at 3.23–3.93 Å
Cs ×1 at 0.0000 0.5000 0.0000; neighbours 14 O at 2.93–3.70 Å
Cs ×1 at 0.0000 0.0000 0.0000; neighbours 16 O at 2.90–3.91 Å
Mo ×2 at 0.8719 0.3694 0.5935; neighbours 6 O at 1.84–2.05 Å
Mo ×2 at 0.4757 0.3858 0.8602; neighbours 6 O at 1.82–2.05 Å
Mo ×2 at 0.8646 0.1135 0.6040; neighbours 6 O at 1.87–2.07 Å
Mo ×2 at 0.4738 0.1338 0.8740; neighbours 6 O at 1.81–2.06 Å
Mo ×2 at 0.8184 0.2568 0.2325; neighbours 6 O at 2.04–2.10 Å
P ×2 at 0.9616 0.3607 0.8096; neighbours 4 O at 1.50–1.58 Å
P ×2 at 0.3728 0.0810 0.6535; neighbours 4 O at 1.50–1.60 Å
P ×2 at 0.9607 0.1493 0.8191; neighbours 4 O at 1.50–1.58 Å
P ×2 at 0.8794 0.0857 0.3893; neighbours 4 O at 1.50–1.60 Å
P ×2 at 0.3818 0.4091 0.6363; neighbours 4 O at 1.50–1.59 Å
P ×2 at 0.8801 0.4246 0.3898; neighbours 4 O at 1.50–1.60 Å
P ×2 at 0.3262 0.2469 0.1805; neighbours 4 O at 1.46–1.58 Å
P ×2 at 0.5382 0.1079 0.0973; neighbours 4 O at 1.50–1.62 Å
P ×2 at 0.4672 0.6138 0.9113; neighbours 4 O at 1.50–1.62 Å
O ×2 at 0.9377 0.5086 0.5824; neighbours 1 P at 1.52 Å, 1 Mo at 2.05 Å
O ×2 at 0.8383 0.3589 0.4618; neighbours 1 P at 1.52 Å, 1 Mo at 2.04 Å, 2 Cs at 3.45–3.92 Å
O ×2 at 0.1884 0.3551 0.5950; neighbours 1 P at 1.52 Å, 1 Mo at 2.05 Å, 1 Cs at 3.27 Å
O ×2 at 0.5572 0.3944 0.5832; neighbours 1 P at 1.52 Å, 1 Mo at 2.05 Å, 1 Cs at 3.23 Å
O ×2 at 0.9085 0.4015 0.7210; neighbours 1 P at 1.50 Å, 1 Mo at 2.02 Å
O ×2 at 0.8390 0.2427 0.6051; neighbours 2 Mo at 1.84–1.87 Å, 1 Cs at 3.65 Å
O ×2 at 0.7934 0.3718 0.8662; neighbours 1 P at 1.51 Å, 1 Mo at 2.05 Å, 1 Cs at 2.93 Å
O ×2 at 0.5171 0.5269 0.8639; neighbours 1 P at 1.51 Å, 1 Mo at 2.04 Å, 1 Cs at 3.53 Å
O ×2 at 0.1630 0.4010 0.8591; neighbours 1 P at 1.52 Å, 1 Mo at 2.03 Å, 1 Cs at 2.95 Å
O ×2 at 0.5118 0.3994 0.9926; neighbours 1 P at 1.50 Å, 1 Mo at 2.05 Å, 2 Cs at 3.43–3.65 Å
O ×2 at 0.4539 0.2591 0.8632; neighbours 2 Mo at 1.81 Å
O ×2 at 0.4455 0.3860 0.7303; neighbours 1 P at 1.50 Å, 1 Mo at 2.01 Å
O ×2 at 0.1834 0.1289 0.6044; neighbours 1 P at 1.52 Å, 1 Mo at 2.07 Å, 1 Cs at 3.32 Å
O ×2 at 0.8020 0.1135 0.4725; neighbours 1 P at 1.51 Å, 1 Mo at 2.03 Å, 1 Cs at 3.32 Å
O ×2 at 0.5500 0.0855 0.6000; neighbours 1 P at 1.51 Å, 1 Mo at 2.06 Å, 1 Cs at 3.38 Å
O ×2 at 0.9111 0.0971 0.7350; neighbours 1 P at 1.50 Å, 1 Mo at 2.04 Å
O ×2 at 0.9261 0.9735 0.5962; neighbours 1 P at 1.52 Å, 1 Mo at 2.06 Å, 1 Cs at 3.55 Å
O ×2 at 0.5035 0.9952 0.8999; neighbours 1 P at 1.50 Å, 1 Mo at 2.04 Å, 2 Cs at 3.35–3.81 Å
O ×2 at 0.7916 0.1428 0.8762; neighbours 1 P at 1.51 Å, 1 Mo at 2.05 Å, 1 Cs at 3.02 Å
O ×2 at 0.4380 0.1165 0.7443; neighbours 1 P at 1.50 Å, 1 Mo at 2.02 Å
O ×2 at 0.1610 0.1173 0.8734; neighbours 1 P at 1.52 Å, 1 Mo at 2.03 Å, 1 Cs at 2.90 Å
O ×2 at 0.5197 0.1457 0.0067; neighbours 1 P at 1.50 Å, 1 Mo at 2.06 Å, 2 Cs at 3.79–3.91 Å
O ×2 at 0.9119 0.1700 0.3361; neighbours 1 P at 1.50 Å, 1 Mo at 2.07 Å, 1 Cs at 3.30 Å
O ×2 at 0.5062 0.2620 0.2523; neighbours 1 P at 1.50 Å, 1 Mo at 2.09 Å, 1 Cs at 3.26 Å
O ×2 at 0.9058 0.3721 0.3092; neighbours 1 P at 1.50 Å, 1 Mo at 2.06 Å, 1 Cs at 3.93 Å
O ×2 at 0.1194 0.2542 0.2073; neighbours 1 P at 1.46 Å, 1 Mo at 2.04 Å, 1 Cs at 3.81 Å
O ×2 at 0.7355 0.1398 0.1536; neighbours 1 P at 1.50 Å, 1 Mo at 2.10 Å, 1 Cs at 3.74 Å
O ×2 at 0.2634 0.6573 0.8743; neighbours 1 P at 1.50 Å, 1 Mo at 2.09 Å, 1 Cs at 3.57 Å
O ×2 at 0.3080 0.9742 0.6643; neighbours 2 P at 1.60 Å
O ×2 at 0.3437 0.3152 0.1026; neighbours 2 P at 1.58–1.62 Å, 1 Cs at 3.70 Å
O ×2 at 0.9987 0.2539 0.7936; neighbours 2 P at 1.58 Å
O ×2 at 0.3400 0.1481 0.1376; neighbours 2 P at 1.58–1.62 Å, 1 Cs at 3.52 Å
O ×2 at 0.3301 0.5167 0.6312; neighbours 2 P at 1.59–1.60 Å
Volume 716.5 Å³ per formula unit, formation energy -11048 kJ/mol

---

Mg2Si3
Space group P1 (No. 1), 20 atoms in the conventional cell
Cell: a = 3.749 Å, b = 6.192 Å, c = 17.287 Å, α = 92.47 °, β = 95.73 °, γ = 106.89 °
Mg ×1 at 0.4563 0.9834 0.7591; neighbours 7 Si at 2.68–2.94 Å, 4 Mg at 3.24–3.38 Å
Mg ×1 at 0.2008 0.9473 0.2469; neighbours 7 Si at 2.74–3.02 Å, 4 Mg at 3.10–3.48 Å
Mg ×1 at 0.6698 0.9094 0.9489; neighbours 6 Si at 2.71–3.13 Å, 2 Mg at 3.24–3.38 Å
Mg ×1 at 0.2465 0.2037 0.0935; neighbours 5 Si at 2.68–2.99 Å, 3 Mg at 3.14–3.24 Å
Mg ×1 at 0.4412 0.4724 0.2593; neighbours 5 Si at 2.77–2.85 Å, 5 Mg at 3.05–3.48 Å
Mg ×1 at 0.1744 0.4293 0.7466; neighbours 7 Si at 2.72–2.90 Å, 4 Mg at 3.01–3.28 Å
Mg ×1 at 0.4958 0.3890 0.4318; neighbours 6 Si at 2.73–3.06 Å, 3 Mg at 3.05–3.17 Å
Mg ×1 at 0.1299 0.5106 0.5759; neighbours 6 Si at 2.70–3.06 Å, 3 Mg at 3.01–3.17 Å
Si ×1 at 0.1900 0.3277 0.9473; neighbours 3 Si at 2.37–2.40 Å, 2 Mg at 2.68–2.76 Å
Si ×1 at 0.0838 0.6472 0.0146; neighbours 3 Si at 2.38–2.44 Å, 2 Mg at 2.71–2.76 Å
Si ×1 at 0.6575 0.3424 0.8633; neighbours 3 Si at 2.37–2.41 Å, 4 Mg at 2.68–3.13 Å
Si ×1 at 0.5675 0.8433 0.1198; neighbours 3 Si at 2.44–2.58 Å, 5 Mg at 2.85–3.05 Å
Si ×1 at 0.8587 0.2020 0.3303; neighbours 1 Si at 2.40 Å, 6 Mg at 2.74–2.84 Å
Si ×1 at 0.7740 0.7003 0.6798; neighbours 2 Si at 2.41–2.43 Å, 6 Mg at 2.76–2.83 Å
Si ×1 at 0.2146 0.7893 0.4585; neighbours 3 Si at 2.39 Å, 3 Mg at 2.70–3.06 Å
Si ×1 at 0.4149 0.1099 0.5513; neighbours 3 Si at 2.38 Å, 3 Mg at 2.73–3.06 Å
Si ×1 at 0.6943 0.8262 0.3736; neighbours 3 Si at 2.39 Å, 4 Mg at 2.77–3.02 Å
Si ×1 at 0.9368 0.0767 0.6354; neighbours 3 Si at 2.38–2.41 Å, 4 Mg at 2.72–2.94 Å
Si ×1 at 0.8657 0.7198 0.8216; neighbours 2 Si at 2.41–2.43 Å, 5 Mg at 2.70–2.84 Å
Si ×1 at 0.9275 0.5701 0.1426; neighbours 3 Si at 2.38–2.58 Å, 5 Mg at 2.76–2.99 Å
Volume 95.2 Å³ per formula unit, formation energy 54 kJ/mol